# Relaxed crystal structure (computed, ±0.03 eV per atom)

BaSrTbSeO6
Space group F-43m (No. 216), 40 atoms in the conventional cell
Cell: a = 8.254 Å
Ba ×4; neighbours 12 O at 2.92 Å
Sr ×4; neighbours 12 O at 2.92 Å
Tb ×4; neighbours 6 O at 2.20 Å
Se ×4; neighbours 6 O at 1.92 Å
O ×24; neighbours 1 Se at 1.92 Å, 1 Tb at 2.20 Å, 2 Sr at 2.92 Å, 2 Ba at 2.92 Å
Volume 140.6 Å³ per formula unit, formation energy -24.89 eV per formula unit